# Crystal structures (computed, machine-learned potential, ±0.05 eV/atom)

ErFe6Sn6
Space group Cmcm (No. 63), 104 atoms in the conventional cell
Cell: a = 8.870 Å, b = 37.223 Å, c = 5.384 Å
Er ×4 at 0.5000 0.3106 0.7500; neighbours 8 Sn at 2.99–3.15 Å, 12 Fe at 3.44–3.52 Å
Er ×4 at 0.0000 0.0629 0.7500; neighbours 8 Sn at 2.98–3.12 Å, 12 Fe at 3.45–3.48 Å
Fe ×8 at 0.7500 0.2500 0.0000; neighbours 4 Fe at 2.69 Å, 6 Sn at 2.70–2.81 Å, 2 Er at 3.44 Å
Fe ×8 at 0.7529 0.0000 0.0000; neighbours 6 Sn at 2.69–2.80 Å, 4 Fe at 2.69 Å, 2 Er at 3.48 Å
Fe ×8 at 0.7520 0.1876 0.7500; neighbours 6 Sn at 2.68–2.80 Å, 4 Fe at 2.69 Å, 2 Er at 3.48 Å
Fe ×8 at 0.7467 0.4374 0.7500; neighbours 6 Sn at 2.68–2.81 Å, 4 Fe at 2.68 Å, 2 Er at 3.47 Å
Fe ×16 at 0.7530 0.1249 0.9994; neighbours 6 Sn at 2.68–2.80 Å, 4 Fe at 2.68 Å, 2 Er at 3.45–3.52 Å
Sn ×4 at 0.0000 0.2300 0.7500; neighbours 6 Fe at 2.70 Å, 2 Er at 3.09 Å, 5 Sn at 3.11–3.41 Å
Sn ×4 at 0.5000 0.2276 0.7500; neighbours 6 Fe at 2.69–2.73 Å, 7 Sn at 3.07–3.41 Å, 1 Er at 3.09 Å
Sn ×4 at 0.0000 0.1466 0.7500; neighbours 6 Fe at 2.68–2.69 Å, 3 Sn at 3.11 Å, 3 Er at 3.11 Å
Sn ×4 at 0.5000 0.1451 0.7500; neighbours 6 Fe at 2.72–2.74 Å, 9 Sn at 3.07–3.43 Å
Sn ×4 at 0.5000 0.3952 0.7500; neighbours 6 Fe at 2.68–2.69 Å, 3 Sn at 3.11–3.13 Å, 3 Er at 3.11–3.15 Å
Sn ×4 at 0.0000 0.3960 0.7500; neighbours 6 Fe at 2.72 Å, 9 Sn at 3.10–3.43 Å
Sn ×4 at 0.0000 0.4792 0.7500; neighbours 6 Fe at 2.73 Å, 9 Sn at 3.10–3.43 Å
Sn ×4 at 0.5000 0.4791 0.7500; neighbours 6 Fe at 2.68 Å, 3 Sn at 3.11–3.13 Å, 3 Er at 3.11 Å
Sn ×8 at 0.1632 0.3129 0.7500; neighbours 6 Fe at 2.79 Å, 7 Sn at 2.89–3.43 Å, 1 Er at 2.99 Å
Sn ×8 at 0.6635 0.0624 0.7500; neighbours 6 Fe at 2.80 Å, 7 Sn at 2.90–3.43 Å, 1 Er at 2.98 Å
Volume 222.2 Å³ per formula unit, formation energy -0.167 eV/atom

ErTiFe11
Space group Imm2 (No. 44), 26 atoms in the conventional cell
Cell: a = 4.764 Å, b = 8.458 Å, c = 8.481 Å
Er ×2 at 0.5000 0.0000 0.4940; neighbours 19 Fe at 2.95–3.26 Å, 1 Ti at 3.17 Å
Ti ×2 at 0.5000 0.0000 0.8677; neighbours 13 Fe at 2.36–2.90 Å, 1 Er at 3.17 Å
Fe ×2 at 0.0000 0.0000 0.2708; neighbours 10 Fe at 2.43–2.65 Å, 2 Er at 3.04 Å
Fe ×2 at 0.0000 0.0000 0.7248; neighbours 8 Fe at 2.44–2.64 Å, 2 Ti at 2.67 Å, 2 Er at 3.08 Å
Fe ×4 at 0.5000 0.2869 0.0006; neighbours 9 Fe at 2.44–2.72 Å, 1 Ti at 2.68 Å, 2 Er at 2.99 Å
Fe ×8 at 0.2511 0.2486 0.2488; neighbours 9 Fe at 2.37–2.60 Å, 1 Ti at 2.64 Å, 2 Er at 3.19–3.26 Å
Fe ×2 at 0.5000 0.0000 0.1462; neighbours 1 Ti at 2.36 Å, 12 Fe at 2.57–2.95 Å, 1 Er at 2.95 Å
Fe ×4 at 0.0000 0.8554 0.0001; neighbours 11 Fe at 2.45–2.95 Å, 2 Ti at 2.90 Å, 1 Er at 3.01 Å
Volume 170.9 Å³ per formula unit, formation energy -0.044 eV/atom

ErV2Fe10
Space group Immm (No. 71), 26 atoms in the conventional cell
Cell: a = 4.725 Å, b = 8.416 Å, c = 8.498 Å
Er ×2 at 0.5000 0.0000 0.5000; neighbours 18 Fe at 3.00–3.21 Å, 2 V at 3.04 Å
V ×4 at 0.0000 0.5000 0.6418; neighbours 1 V at 2.41 Å, 12 Fe at 2.58–2.91 Å, 1 Er at 3.04 Å
Fe ×4 at 0.0000 0.2194 0.5000; neighbours 8 Fe at 2.44–2.67 Å, 2 V at 2.65 Å, 2 Er at 3.00 Å
Fe ×4 at 0.5000 0.5000 0.2263; neighbours 8 Fe at 2.42–2.67 Å, 2 V at 2.62 Å, 2 Er at 3.05 Å
Fe ×8 at 0.2500 0.7500 0.7500; neighbours 8 Fe at 2.36–2.59 Å, 2 V at 2.58 Å, 2 Er at 3.21 Å
Fe ×4 at 0.5000 0.6428 0.5000; neighbours 9 Fe at 2.40–2.63 Å, 4 V at 2.91 Å, 1 Er at 3.01 Å
Volume 169.0 Å³ per formula unit, formation energy -0.015 eV/atom

Y2Er4Fe23
Space group Imm2 (No. 44), 58 atoms in the conventional cell
Cell: a = 8.461 Å, b = 11.988 Å, c = 8.461 Å
Y ×4 at 0.7075 0.5000 0.2929; neighbours 13 Fe at 2.91–3.50 Å, 3 Er at 3.51 Å, 1 Y at 3.51 Å
Er ×4 at 0.0000 0.7917 0.0004; neighbours 13 Fe at 2.89–3.50 Å, 2 Er at 3.52 Å, 2 Y at 3.52 Å
Er ×4 at 0.7928 0.0000 0.2077; neighbours 13 Fe at 2.90–3.50 Å, 3 Er at 3.51 Å, 1 Y at 3.51 Å
Fe ×4 at 0.0000 0.8241 0.6488; neighbours 9 Fe at 2.45–2.60 Å, 1 Er at 3.00 Å, 2 Y at 3.00 Å
Fe ×4 at 0.0000 0.8250 0.3501; neighbours 9 Fe at 2.45–2.59 Å, 3 Er at 2.99 Å
Fe ×8 at 0.1494 0.6755 0.5004; neighbours 9 Fe at 2.44–2.60 Å, 2 Er at 2.99 Å, 1 Y at 3.00 Å
Fe ×2 at 0.5000 0.0000 0.5006; neighbours 8 Fe at 2.52 Å, 4 Er at 3.50 Å, 2 Y at 3.50 Å
Fe ×4 at 0.0000 0.6227 0.2435; neighbours 10 Fe at 2.53–2.94 Å, 1 Er at 2.89 Å, 2 Y at 2.91 Å
Fe ×4 at 0.0000 0.6212 0.7574; neighbours 10 Fe at 2.52–2.91 Å, 3 Er at 2.90 Å
Fe ×8 at 0.7431 0.8780 0.4990; neighbours 10 Fe at 2.52–2.92 Å, 2 Er at 2.89 Å, 1 Y at 2.92 Å
Fe ×8 at 0.2501 0.7505 0.2500; neighbours 8 Fe at 2.44–2.62 Å, 3 Er at 3.03 Å, 1 Y at 3.05 Å
Fe ×2 at 0.5000 0.0000 0.0011; neighbours 8 Fe at 2.45–2.63 Å, 2 Er at 3.03 Å, 2 Y at 3.04 Å
Fe ×2 at 0.0000 0.0000 0.4989; neighbours 8 Fe at 2.45–2.62 Å, 2 Er at 3.02 Å, 2 Y at 3.04 Å
Volume 429.1 Å³ per formula unit, formation energy -0.049 eV/atom